Relaxed crystal structures (computed, from a machine-learned potential, ±0.05 eV per atom)

### Ca2InVO6
Space group Fm-3m (No. 225), 40 atoms in the conventional cell
Cell: a = 7.833 Å
Ca ×8 at 0.2500 0.7500 0.7500
V ×4 at 0.0000 0.0000 0.5000
In ×4 at 0.5000 0.0000 0.5000
O ×24 at 0.2644 0.0000 0.0000
Volume 120.2 Å³ per formula unit, formation energy -25.58 eV per formula unit

### Ca2InPb
Space group Fm-3m (No. 225), 16 atoms in the conventional cell
Cell: a = 7.728 Å
Ca ×8 at 0.7500 0.7500 0.7500
In ×4 at 0.5000 0.0000 0.0000
Pb ×4 at 0.5000 0.5000 0.0000
Volume 115.4 Å³ per formula unit, formation energy -2.13 eV per formula unit

### Ca2Pd2In
Space group C2/c (No. 15), 20 atoms in the conventional cell
Cell: a = 10.119 Å, b = 5.714 Å, c = 8.051 Å, β = 104.55 °
Ca ×8 at 0.3506 0.1441 0.3501
In ×4 at 0.5000 0.6530 0.2500
Pd ×8 at 0.1331 0.1371 0.0018
Volume 112.6 Å³ per formula unit, formation energy -3.62 eV per formula unit


Relaxed crystal structures (±5 kJ/mol per atom)

### CaPd2In
Space group Fm-3m (No. 225), 16 atoms in the conventional cell
Cell: a = 6.668 Å
Ca ×4 at 0.0000 0.0000 0.5000; neighbours 8 Pd at 2.89 Å, 6 In at 3.33 Å
In ×4 at 0.0000 0.5000 0.5000; neighbours 8 Pd at 2.89 Å, 6 Ca at 3.33 Å
Pd ×8 at 0.7500 0.2500 0.2500; neighbours 4 In at 2.89 Å, 4 Ca at 2.89 Å, 6 Pd at 3.33 Å
Volume 74.1 Å³ per formula unit, formation energy -262 kJ/mol

---

### CaPd2In
Space group R-3m (No. 166), 12 atoms in the conventional cell
Cell: a = 4.561 Å, c = 13.589 Å
Ca ×3 at 0.3333 0.6667 0.6667; neighbours 8 Pd at 2.88–3.11 Å, 6 In at 3.47 Å
In ×3 at 0.6667 0.3333 0.8333; neighbours 6 Pd at 2.70 Å, 6 Ca at 3.47 Å
Pd ×6 at 0.0000 0.0000 0.7879; neighbours 3 In at 2.70 Å, 4 Ca at 2.88–3.11 Å, 3 Pd at 2.91 Å
Volume 81.6 Å³ per formula unit, formation energy -264 kJ/mol

---

### CaPtIn2
Space group Cmcm (No. 63), 16 atoms in the conventional cell
Cell: a = 4.372 Å, b = 10.411 Å, c = 7.725 Å
Ca ×4 at 0.0000 0.0680 0.2500; neighbours 3 Pt at 2.96–3.13 Å, 10 In at 3.29–3.46 Å, 4 Ca at 4.11–4.37 Å
In ×8 at 0.0000 0.3561 0.4482; neighbours 3 Pt at 2.75–2.77 Å, 4 In at 3.06–3.21 Å, 5 Ca at 3.29–3.46 Å
Pt ×4 at 0.5000 0.2837 0.2500; neighbours 6 In at 2.75–2.77 Å, 3 Ca at 2.96–3.13 Å
Volume 87.9 Å³ per formula unit, formation energy -284 kJ/mol